Relaxed crystal structures (computed, ±0.05 eV/atom)

### ICl
Space group P2_1/c (No. 14), 16 atoms in the conventional cell
Cell: a = 8.640 Å, b = 4.304 Å, c = 15.344 Å, β = 97.66 °
I ×4 at 0.6801 0.5138 0.2337; neighbours 1 Cl at 2.49 Å, 1 I at 2.96 Å
I ×4 at 0.2457 0.7569 0.5882; neighbours 1 Cl at 2.36 Å, 1 I at 2.96 Å
Cl ×4 at 0.4175 0.2497 0.4118; neighbours 1 I at 2.49 Å
Cl ×4 at 0.0263 0.2478 0.4085; neighbours 1 I at 2.36 Å
Volume 70.7 Å³ per formula unit, formation energy -0.164 eV/atom

### Pr3Ta2N6
Space group I4/mmm (No. 139), 22 atoms in the conventional cell
Cell: a = 4.024 Å, c = 19.632 Å
Pr ×4 at 0.5000 0.5000 0.6804; neighbours 9 N at 2.36–2.87 Å
Pr ×2 at 0.0000 0.0000 0.0000; neighbours 8 N at 2.61 Å
Ta ×4 at 0.5000 0.5000 0.8999; neighbours 5 N at 1.95–2.04 Å
N ×8 at 0.5000 0.0000 0.5844; neighbours 2 Ta at 2.04 Å, 4 Pr at 2.61–2.76 Å
N ×4 at 0.5000 0.5000 0.8007; neighbours 1 Ta at 1.95 Å, 5 Pr at 2.36–2.87 Å
Volume 158.9 Å³ per formula unit, formation energy -1.486 eV/atom

### CaCdHg2
Space group Fm-3m (No. 225), 16 atoms in the conventional cell
Cell: a = 7.141 Å
Ca ×4 at 0.0000 0.5000 0.5000; neighbours 8 Hg at 3.09 Å, 6 Cd at 3.57 Å
Cd ×4 at 0.0000 0.0000 0.5000; neighbours 8 Hg at 3.09 Å, 6 Ca at 3.57 Å
Hg ×8 at 0.2500 0.7500 0.2500; neighbours 4 Cd at 3.09 Å, 4 Ca at 3.09 Å
Volume 91.0 Å³ per formula unit, formation energy -0.424 eV/atom

* * *

Relaxed crystal structures (±6 kJ/mol per atom)

Cs3PdF5
Space group P4/mbm (No. 127), 18 atoms in the conventional cell
Cell: a = 7.769 Å, c = 6.630 Å
Cs ×4 at 0.1754 0.6754 0.5000; neighbours 8 F at 2.87–3.09 Å
Cs ×2 at 0.5000 0.5000 0.0000; neighbours 10 F at 3.32–3.34 Å
Pd ×2 at 0.0000 0.5000 0.0000; neighbours 4 F at 1.95 Å
F ×2 at 0.5000 0.5000 0.5000; neighbours 6 Cs at 2.87–3.32 Å
F ×8 at 0.6283 0.1283 0.2040; neighbours 1 Pd at 1.95 Å, 5 Cs at 2.92–3.34 Å
Volume 200.1 Å³ per formula unit, formation energy -2145 kJ/mol

ThHg3
Space group P6_3/mmc (No. 194), 8 atoms in the conventional cell
Cell: a = 6.719 Å, c = 4.879 Å
Th ×2 at 0.3333 0.6667 0.2500; neighbours 12 Hg at 3.17–3.36 Å, 8 Th at 4.58–4.88 Å
Hg ×6 at 0.8407 0.6813 0.2500; neighbours 6 Hg at 3.06–3.21 Å, 4 Th at 3.17–3.36 Å
Volume 95.4 Å³ per formula unit, formation energy -161 kJ/mol

KTbFe4O12
Space group Amm2 (No. 38), 36 atoms in the conventional cell
Cell: a = 6.928 Å, b = 6.985 Å, c = 8.838 Å
K ×2 at 0.0000 0.5000 0.5146; neighbours 12 O at 2.60–3.15 Å
Tb ×2 at 0.5000 0.5000 0.0127; neighbours 10 O at 2.28–2.82 Å
Fe ×8 at 0.2513 0.2467 0.7821; neighbours 5 O at 1.68–1.84 Å
O ×8 at 0.2878 0.7614 0.9704; neighbours 1 Fe at 1.68 Å, 1 Tb at 2.37 Å, 1 K at 2.63 Å
O ×4 at 0.3190 0.5000 0.7688; neighbours 2 Fe at 1.83 Å, 1 Tb at 2.49 Å, 1 K at 3.15 Å
O ×4 at 0.1976 0.5000 0.2256; neighbours 2 Fe at 1.83 Å, 1 Tb at 2.82 Å, 1 K at 2.90 Å
O ×4 at 0.0000 0.3063 0.7661; neighbours 2 Fe at 1.80 Å, 2 K at 2.60–3.07 Å
O ×4 at 0.5000 0.6955 0.2196; neighbours 2 Fe at 1.84 Å, 1 Tb at 2.28 Å
Volume 213.8 Å³ per formula unit, formation energy -2333 kJ/mol

ZrSCl6O
Space group P2_1/c (No. 14), 36 atoms in the conventional cell
Cell: a = 7.031 Å, b = 23.411 Å, c = 6.682 Å, β = 114.93 °
Zr ×4 at 0.8401 0.0703 0.9940; neighbours 1 O at 2.26 Å, 5 Cl at 2.34–2.58 Å
S ×4 at 0.6643 0.6294 0.1046; neighbours 1 O at 1.46 Å, 2 Cl at 2.03 Å
Cl ×4 at 0.6710 0.7064 0.2492; neighbours 1 S at 2.04 Å
Cl ×4 at 0.5251 0.0290 0.7465; neighbours 1 Zr at 2.34 Å
Cl ×4 at 0.2743 0.8957 0.7443; neighbours 1 Zr at 2.35 Å
Cl ×4 at 0.0403 0.0239 0.7888; neighbours 2 Zr at 2.58 Å
Cl ×4 at 0.8229 0.1569 0.8048; neighbours 1 Zr at 2.37 Å
Cl ×4 at 0.2210 0.1553 0.6133; neighbours 1 S at 2.03 Å
O ×4 at 0.1697 0.0953 0.2290; neighbours 1 S at 1.46 Å, 1 Zr at 2.26 Å
Volume 249.3 Å³ per formula unit, formation energy -1246 kJ/mol

Nd4Fe4As4O3F
Space group I-42m (No. 121), 32 atoms in the conventional cell
Cell: a = 5.563 Å, c = 16.799 Å
Nd ×8 at 0.2400 0.7600 0.4245; neighbours 3 O at 2.27–2.34 Å, 1 F at 2.41 Å, 4 As at 3.17–3.24 Å, 4 Fe at 3.47–3.60 Å
Fe ×4 at 0.5000 0.5000 0.2485; neighbours 4 As at 2.38 Å, 4 Fe at 2.78 Å, 4 Nd at 3.47–3.60 Å
Fe ×4 at 0.0000 0.5000 0.2500; neighbours 4 As at 2.38 Å, 4 Fe at 2.78 Å, 4 Nd at 3.53 Å
As ×8 at 0.2473 0.7527 0.1697; neighbours 4 Fe at 2.38 Å, 4 Nd at 3.17–3.24 Å
O ×2 at 0.5000 0.5000 0.0000; neighbours 4 Nd at 2.27 Å
O ×4 at 0.0000 0.5000 0.5000; neighbours 4 Nd at 2.34 Å
F ×2 at 0.0000 0.0000 0.0000; neighbours 4 Nd at 2.41 Å
Volume 259.9 Å³ per formula unit, formation energy -3057 kJ/mol

LaAlH6
Space group R-3m (No. 166), 24 atoms in the conventional cell
Cell: a = 6.471 Å, c = 6.262 Å
La ×3 at 0.0000 0.0000 0.5000; neighbours 12 H at 2.41–2.43 Å
Al ×3 at 0.3333 0.6667 0.6667; neighbours 6 H at 1.72 Å
H ×18 at 0.4305 0.2152 0.5078; neighbours 1 Al at 1.72 Å, 2 La at 2.41–2.43 Å
Volume 75.7 Å³ per formula unit, formation energy -303 kJ/mol